## Crystal structures (calculated, machine-learned potential, ±0.05 eV per atom)

Ca3Ru2N4
Space group Pnna (No. 52), 36 atoms in the conventional cell
Cell: a = 5.982 Å, b = 10.086 Å, c = 8.487 Å
Ca ×8 at 0.6223 0.1535 0.9204; neighbours 5 N at 2.33–2.74 Å
Ca ×4 at 0.7500 0.5000 0.9039; neighbours 6 N at 2.46–2.69 Å
Ru ×4 at 0.7500 0.5000 0.2461; neighbours 4 N at 1.99–2.03 Å, 2 Ru at 2.55 Å
Ru ×4 at 0.6910 0.2500 0.2500; neighbours 4 N at 1.98–2.10 Å, 2 Ru at 2.55 Å
N ×8 at 0.9226 0.3566 0.1416; neighbours 2 Ru at 1.98 Å, 4 Ca at 2.43–2.69 Å
N ×8 at 0.4703 0.4024 0.3159; neighbours 2 Ru at 2.03–2.10 Å, 4 Ca at 2.33–2.74 Å
Volume 128.0 Å³ per formula unit, formation energy -3.20 eV per formula unit

SrMg2
Space group Cm (No. 8), 12 atoms in the conventional cell
Cell: a = 12.648 Å, b = 3.731 Å, c = 8.420 Å, β = 93.58 °
Sr ×2 at 0.8481 0.5000 0.2958; neighbours 8 Mg at 3.41–3.78 Å, 5 Sr at 3.73–4.38 Å
Sr ×2 at 0.5981 0.5000 0.6043; neighbours 8 Mg at 3.55–3.72 Å, 5 Sr at 3.73–4.38 Å
Mg ×2 at 0.5019 0.5000 0.9963; neighbours 7 Mg at 3.10–3.49 Å, 3 Sr at 3.59–3.77 Å
Mg ×2 at 0.6140 0.0000 0.2475; neighbours 3 Mg at 3.02–3.10 Å, 5 Sr at 3.41–3.55 Å
Mg ×2 at 0.8744 0.5000 0.7451; neighbours 4 Mg at 3.16–3.18 Å, 4 Sr at 3.62–3.78 Å
Mg ×2 at 0.7301 0.0000 0.9443; neighbours 6 Mg at 3.02–3.49 Å, 4 Sr at 3.72 Å
Volume 99.1 Å³ per formula unit, formation energy 0.18 eV per formula unit


## Crystal structures (±1.2 kcal/mol per atom)

MgAl2
Space group P-3m1 (No. 164), 3 atoms in the conventional cell
Cell: a = 2.979 Å, c = 7.117 Å
Mg ×1 at 0.0000 0.0000 0.0000; neighbours 6 Mg at 2.98 Å, 6 Al at 2.98 Å
Al ×2 at 0.3333 0.6667 0.6574; neighbours 9 Al at 2.82–2.98 Å, 3 Mg at 2.98 Å
Volume 54.7 Å³ per formula unit, formation energy 2 kcal/mol
Same arrangement of atoms: MnPt2, Co2Zn, Cu2Zn

MgV4O7F5
Space group P1 (No. 1), 17 atoms in the conventional cell
Cell: a = 5.132 Å, b = 5.465 Å, c = 7.053 Å, α = 85.43 °, β = 89.36 °, γ = 89.97 °
Mg ×1 at 0.0140 0.3996 0.7118; neighbours 4 F at 1.96–2.08 Å, 2 O at 1.99–2.08 Å
V ×1 at 0.4955 0.5614 0.4857; neighbours 3 O at 1.65–1.89 Å, 3 F at 1.98–2.18 Å
V ×1 at 0.4610 0.4552 0.0037; neighbours 4 O at 1.61–2.23 Å, 2 F at 1.94–2.01 Å
V ×1 at 0.0200 0.0112 0.4891; neighbours 3 O at 1.67–1.96 Å, 3 F at 2.00–2.06 Å
V ×1 at 0.9561 0.9576 0.9928; neighbours 4 O at 1.61–2.30 Å, 2 F at 1.93–2.06 Å
O ×1 at 0.9132 0.9963 0.2670; neighbours 2 V at 1.67–1.97 Å
O ×1 at 0.7017 0.7944 0.9590; neighbours 2 V at 1.61–2.23 Å
O ×1 at 0.5874 0.4964 0.2678; neighbours 2 V at 1.67–2.01 Å
O ×1 at 0.3808 0.5055 0.7407; neighbours 2 V at 1.89–1.90 Å, 1 Mg at 1.99 Å
O ×1 at 0.3331 0.8204 0.4402; neighbours 2 V at 1.65–1.96 Å
O ×1 at 0.3047 0.2021 0.0551; neighbours 2 V at 1.61–2.30 Å
O ×1 at 0.0921 0.0258 0.7447; neighbours 2 V at 1.85–1.89 Å, 1 Mg at 2.08 Å
F ×1 at 0.8297 0.6892 0.5746; neighbours 2 V at 1.98–2.06 Å, 1 Mg at 2.03 Å
F ×1 at 0.8097 0.3084 0.9439; neighbours 1 Mg at 1.96 Å, 2 V at 2.01–2.06 Å
F ×1 at 0.7281 0.2367 0.5668; neighbours 2 V at 2.04–2.18 Å, 1 Mg at 2.04 Å
F ×1 at 0.1867 0.6857 0.0557; neighbours 2 V at 1.93 Å
F ×1 at 0.1862 0.3418 0.4514; neighbours 2 V at 2.00–2.02 Å, 1 Mg at 2.08 Å
Volume 197.2 Å³ per formula unit, formation energy -1046 kcal/mol